# Crystal structures (computed, ±0.05 eV/atom)

### Tm4Os7Ge6
Space group Im-3m (No. 229), 34 atoms in the conventional cell
Cell: a = 8.256 Å
Tm ×8 at 0.2500 0.2500 0.7500; neighbours 8 Os at 2.92–3.57 Å, 6 Ge at 2.96 Å, 6 Tm at 4.13 Å
Ge ×12 at 0.0000 0.0000 0.6909; neighbours 5 Os at 2.55–2.60 Å, 4 Tm at 2.96 Å
Os ×12 at 0.0000 0.5000 0.2500; neighbours 4 Ge at 2.60 Å, 4 Os at 2.92 Å, 4 Tm at 2.92 Å
Os ×2 at 0.0000 0.0000 0.0000; neighbours 6 Ge at 2.55 Å, 8 Tm at 3.57 Å
Volume 281.3 Å³ per formula unit, formation energy -0.484 eV/atom

---

### Tm5Os4Ge10
Space group P4/mbm (No. 127), 38 atoms in the conventional cell
Cell: a = 12.906 Å, c = 4.242 Å
Tm ×2 at 0.0000 0.0000 0.0000; neighbours 12 Ge at 2.94–3.33 Å, 4 Os at 3.20 Å, 2 Tm at 4.24 Å
Tm ×4 at 0.1719 0.6719 0.5000; neighbours 8 Ge at 2.85–3.06 Å, 4 Os at 3.08 Å, 5 Tm at 3.80–4.24 Å
Tm ×4 at 0.3830 0.8830 0.5000; neighbours 10 Ge at 3.25–3.33 Å, 4 Os at 3.26 Å, 6 Tm at 3.80–4.27 Å
Ge ×4 at 0.0672 0.5672 0.0000; neighbours 1 Ge at 2.45 Å, 2 Os at 2.48 Å, 6 Tm at 2.85–3.25 Å
Ge ×8 at 0.1648 0.1984 0.0000; neighbours 2 Os at 2.45–2.56 Å, 1 Ge at 2.50 Å, 5 Tm at 3.01–3.33 Å
Ge ×8 at 0.1573 0.0074 0.5000; neighbours 2 Os at 2.42 Å, 2 Ge at 2.87 Å, 4 Tm at 2.94–3.33 Å
Os ×8 at 0.2472 0.0183 0.0000; neighbours 5 Ge at 2.42–2.56 Å, 5 Tm at 3.08–3.26 Å
Volume 353.3 Å³ per formula unit, formation energy -0.592 eV/atom

---

### V6OsGe
Space group Pm-3 (No. 200), 8 atoms in the conventional cell
Cell: a = 4.767 Å
V ×6 at 0.5000 0.0000 0.2472; neighbours 10 V at 2.36–2.92 Å, 2 Os at 2.66 Å, 2 Ge at 2.67 Å
Ge ×1 at 0.5000 0.5000 0.5000; neighbours 12 V at 2.67 Å
Os ×1 at 0.0000 0.0000 0.0000; neighbours 12 V at 2.66 Å
Volume 108.3 Å³ per formula unit, formation energy -0.328 eV/atom

---

### Y3Os4Ge13
Space group Pm-3n (No. 223), 40 atoms in the conventional cell
Cell: a = 8.974 Å
Y ×6 at 0.0000 0.5000 0.7500; neighbours 12 Ge at 3.17–3.22 Å, 4 Os at 3.17 Å, 2 Y at 4.49 Å
Ge ×2 at 0.5000 0.5000 0.5000
Ge ×24 at 0.7958 0.3561 0.5000; neighbours 2 Os at 2.47 Å, 1 Ge at 2.58 Å, 3 Y at 3.17–3.22 Å
Os ×8 at 0.7500 0.2500 0.7500; neighbours 6 Ge at 2.47 Å, 3 Y at 3.17 Å
Volume 361.4 Å³ per formula unit, formation energy -0.366 eV/atom

# Crystal structures (±0.05 eV per atom)

ZrOsGe
Space group P-62m (No. 189), 9 atoms in the conventional cell
Cell: a = 6.713 Å, c = 3.782 Å
Zr ×3; neighbours 5 Ge at 2.77–2.79 Å, 6 Os at 2.96–3.08 Å, 6 Zr at 3.50–3.78 Å
Ge ×2; neighbours 3 Os at 2.59 Å, 6 Zr at 2.77 Å
Ge ×1; neighbours 6 Os at 2.51 Å, 3 Zr at 2.79 Å
Os ×3; neighbours 4 Ge at 2.51–2.59 Å, 2 Os at 2.85 Å, 6 Zr at 2.96–3.08 Å
Volume 49.2 Å³ per formula unit, formation energy -2.10 eV per formula unit

Ge3P
Space group Ama2 (No. 40), 16 atoms in the conventional cell
Cell: a = 4.944 Å, b = 10.281 Å, c = 6.053 Å
Ge ×4; neighbours 4 Ge at 2.50–2.62 Å, 1 P at 2.64 Å
Ge ×4; neighbours 1 P at 2.36 Å, 4 Ge at 2.56–2.67 Å
Ge ×4; neighbours 3 P at 2.49–2.53 Å, 2 Ge at 2.50–2.67 Å
P ×4; neighbours 5 Ge at 2.36–2.64 Å
Volume 76.9 Å³ per formula unit, formation energy 0.87 eV per formula unit

GeP3
Space group R-3m (No. 166), 24 atoms in the conventional cell
Cell: a = 7.010 Å, c = 9.937 Å
Ge ×6; neighbours 3 P at 2.45 Å
P ×18; neighbours 2 P at 2.22 Å, 1 Ge at 2.45 Å
Volume 70.5 Å³ per formula unit, formation energy 0.03 eV per formula unit

GeP
Space group Imm2 (No. 44), 4 atoms in the conventional cell
Cell: a = 3.662 Å, b = 4.766 Å, c = 4.288 Å
Ge ×2; neighbours 4 P at 2.38–2.46 Å
P ×2; neighbours 4 Ge at 2.38–2.46 Å
Volume 37.4 Å³ per formula unit, formation energy 0.12 eV per formula unit

Rb5GeP3
Space group Pnma (No. 62), 36 atoms in the conventional cell
Cell: a = 15.044 Å, b = 5.366 Å, c = 14.782 Å
Rb ×4; neighbours 5 P at 3.56–3.92 Å, 12 Rb at 3.76–5.37 Å
Rb ×4; neighbours 5 P at 3.36–3.69 Å, 2 Ge at 3.52 Å, 11 Rb at 3.64–5.37 Å
Rb ×4; neighbours 5 P at 3.52–3.59 Å, 2 Ge at 3.65 Å, 10 Rb at 3.76–5.37 Å
Rb ×4; neighbours 4 P at 3.40–3.44 Å, 10 Rb at 3.64–5.37 Å
Rb ×4; neighbours 5 P at 3.44–3.54 Å, 2 Ge at 3.57 Å, 11 Rb at 3.74–5.37 Å
Ge ×4; neighbours 3 P at 2.26–2.28 Å, 6 Rb at 3.52–3.65 Å
P ×4; neighbours 1 Ge at 2.28 Å, 8 Rb at 3.39–3.92 Å
P ×4; neighbours 1 Ge at 2.26 Å, 8 Rb at 3.36–3.55 Å
P ×4; neighbours 1 Ge at 2.28 Å, 8 Rb at 3.40–3.69 Å
Volume 298.3 Å³ per formula unit, formation energy -3.82 eV per formula unit

Rb4GeP4S12
Space group C2/c (No. 15), 84 atoms in the conventional cell
Cell: a = 12.147 Å, b = 7.998 Å, c = 23.386 Å, β = 100.26 °
Rb ×8; neighbours 10 S at 3.38–3.94 Å
Rb ×8; neighbours 10 S at 3.23–4.13 Å
Ge ×4; neighbours 4 S at 2.21–2.24 Å
P ×8; neighbours 3 S at 1.96–2.14 Å, 1 P at 2.23 Å
P ×8; neighbours 3 S at 1.97–2.17 Å, 1 P at 2.23 Å
S ×8; neighbours 1 P at 1.96 Å, 4 Rb at 3.46–4.13 Å
S ×8; neighbours 1 P at 1.99 Å, 4 Rb at 3.44–3.86 Å
S ×8; neighbours 1 P at 2.14 Å, 1 Ge at 2.21 Å, 2 Rb at 3.33–3.82 Å
S ×8; neighbours 1 P at 1.97 Å, 3 Rb at 3.23–3.51 Å
S ×8; neighbours 1 P at 1.97 Å, 4 Rb at 3.28–3.94 Å
S ×8; neighbours 1 P at 2.17 Å, 1 Ge at 2.24 Å, 3 Rb at 3.41–3.79 Å
Volume 558.9 Å³ per formula unit, formation energy -16.98 eV per formula unit